Relaxed crystal structures (computed, from a machine-learned potential, ±0.7 kcal/mol per atom)

### Hg3RhF6
Space group P-1 (No. 2), 10 atoms in the conventional cell
Cell: a = 5.056 Å, b = 5.178 Å, c = 7.499 Å, α = 74.53 °, β = 86.60 °, γ = 79.79 °
Hg ×1 at 0.0000 0.0000 0.0000
Hg ×2 at 0.7550 0.5037 0.4363
Rh ×1 at 0.5000 0.5000 0.0000
F ×2 at 0.7116 0.2178 0.1951
F ×2 at 0.3452 0.2365 0.9109
F ×2 at 0.8113 0.4213 0.8423
Volume 186.2 Å³ per formula unit, formation energy -295 kcal/mol

### HgSb2F13
Space group P2_1/c (No. 14), 64 atoms in the conventional cell
Cell: a = 10.861 Å, b = 9.611 Å, c = 9.901 Å, β = 111.52 °
Hg ×4 at 0.2370 0.9097 0.4613
Sb ×4 at 0.4269 0.5988 0.7393
Sb ×4 at 0.9505 0.7172 0.1216
F ×4 at 0.2695 0.9756 0.7873
F ×4 at 0.2943 0.0097 0.2732
F ×4 at 0.2911 0.7077 0.6010
F ×4 at 0.4033 0.7892 0.3864
F ×4 at 0.4432 0.9937 0.6135
F ×4 at 0.4295 0.4768 0.5973
F ×4 at 0.5538 0.7178 0.7229
F ×4 at 0.1137 0.7659 0.2702
F ×4 at 0.2038 0.1383 0.5214
F ×4 at 0.8548 0.7901 0.2257
F ×4 at 0.9593 0.5416 0.2103
F ×4 at 0.9390 0.8774 0.0162
F ×4 at 0.0543 0.8632 0.5224
Volume 240.4 Å³ per formula unit, formation energy -757 kcal/mol

### HgXeSb3F17
Space group P2_1/c (No. 14), 88 atoms in the conventional cell
Cell: a = 13.632 Å, b = 10.399 Å, c = 10.452 Å, β = 94.45 °
Hg ×4 at 0.6901 0.8646 0.9597
Sb ×4 at 0.9268 0.7556 0.7352
Sb ×4 at 0.7610 0.4784 0.0697
Sb ×4 at 0.4762 0.1275 0.7901
Xe ×4 at 0.2074 0.9069 0.0109
F ×4 at 0.8141 0.8206 0.1505
F ×4 at 0.2801 0.3682 0.0157
F ×4 at 0.4890 0.4638 0.1414
F ×4 at 0.4473 0.2848 0.4444
F ×4 at 0.6545 0.1186 0.5091
F ×4 at 0.7022 0.5416 0.2128
F ×4 at 0.6378 0.5345 0.6764
F ×4 at 0.0228 0.8632 0.8092
F ×4 at 0.1805 0.8492 0.3280
F ×4 at 0.8782 0.9134 0.6375
F ×4 at 0.0357 0.1100 0.6739
F ×4 at 0.8359 0.4372 0.9359
F ×4 at 0.4150 0.7304 0.7259
F ×4 at 0.5539 0.0091 0.8912
F ×4 at 0.9967 0.7192 0.5948
F ×4 at 0.1575 0.1916 0.1391
F ×4 at 0.3939 0.2474 0.2015
Volume 369.3 Å³ per formula unit, formation energy -1102 kcal/mol

### Hg3Se2F2
Space group I2_13 (No. 199), 28 atoms in the conventional cell
Cell: a = 8.292 Å
Hg ×12 at 0.5000 0.7500 0.4177
Se ×8 at 0.9562 0.9562 0.9562
F ×8 at 0.7264 0.7264 0.7264
Volume 142.5 Å³ per formula unit, formation energy -140 kcal/mol